# Relaxed crystal structure (calculated, machine-learned potential, ±0.03 eV/atom)

Cs2Cu2Sb2S5
Space group P-1 (No. 2), 22 atoms in the conventional cell
Cell: a = 7.376 Å, b = 8.407 Å, c = 9.822 Å, α = 91.89 °, β = 91.95 °, γ = 102.22 °
Cs ×2 at 0.2636 0.5610 0.6064; neighbours 9 S at 3.41–4.39 Å
Cs ×2 at 0.7351 0.3068 0.9071; neighbours 8 S at 3.46–3.90 Å
Cu ×2 at 0.6017 0.9983 0.6157; neighbours 4 S at 2.33–2.45 Å
Cu ×2 at 0.8804 0.8569 0.5706; neighbours 4 S at 2.29–2.54 Å
Sb ×2 at 0.8151 0.9216 0.2597; neighbours 3 S at 2.44–2.51 Å
Sb ×2 at 0.7970 0.8551 0.8849; neighbours 3 S at 2.38–2.51 Å
S ×2 at 0.0785 0.8448 0.3842; neighbours 3 Cu at 2.39–2.48 Å, 1 Sb at 2.47 Å, 3 Cs at 3.53–3.80 Å
S ×2 at 0.5841 0.8066 0.4212; neighbours 3 Cu at 2.38–2.54 Å, 1 Sb at 2.44 Å, 3 Cs at 3.41–3.90 Å
S ×2 at 0.8568 0.6558 0.7246; neighbours 1 Cu at 2.29 Å, 1 Sb at 2.38 Å, 4 Cs at 3.46–4.39 Å
S ×2 at 0.4914 0.8791 0.8158; neighbours 1 Cu at 2.33 Å, 1 Sb at 2.38 Å, 3 Cs at 3.42–3.73 Å
S ×2 at 0.7448 0.6842 0.0909; neighbours 2 Sb at 2.51 Å, 4 Cs at 3.56–3.82 Å
Volume 297.2 Å³ per formula unit, formation energy -0.732 eV/atom